# Crystal structures (calculated, ±0.05 eV/atom)

### Na5H18P5O14
Space group P2_1/c (No. 14), 168 atoms in the conventional cell
Cell: a = 10.953 Å, b = 13.284 Å, c = 14.785 Å, β = 122.68 °
Na ×4 at 0.7362 0.2395 0.0024
Na ×4 at 0.7632 0.4303 0.1454
Na ×4 at 0.2703 0.9377 0.1443
Na ×4 at 0.0209 0.1765 0.9588
Na ×4 at 0.5303 0.6789 0.9562
P ×4 at 0.7488 0.3025 0.7553
P ×4 at 0.0121 0.3946 0.0802
P ×4 at 0.5816 0.9004 0.1207
P ×4 at 0.5362 0.4465 0.8646
P ×4 at 0.0350 0.9527 0.8612
H ×4 at 0.8704 0.3625 0.7838
H ×4 at 0.3582 0.8754 0.7696
H ×4 at 0.0871 0.4782 0.1451
H ×4 at 0.7043 0.9054 0.2262
H ×4 at 0.9027 0.4392 0.9840
H ×4 at 0.5619 0.0018 0.0889
H ×4 at 0.4800 0.3795 0.7780
H ×4 at 0.9775 0.8835 0.7764
H ×4 at 0.6568 0.4874 0.8670
H ×4 at 0.1499 0.9959 0.8572
H ×4 at 0.8109 0.6012 0.0170
H ×4 at 0.3062 0.1047 0.0239
H ×4 at 0.8278 0.6481 0.1152
H ×4 at 0.3183 0.1559 0.1189
H ×4 at 0.0401 0.2047 0.7642
H ×4 at 0.5416 0.6941 0.7617
H ×4 at 0.1931 0.1976 0.8700
H ×4 at 0.7009 0.6914 0.8611
O ×4 at 0.7801 0.2451 0.8533
O ×4 at 0.2948 0.7457 0.8455
O ×4 at 0.9409 0.3402 0.1287
O ×4 at 0.4550 0.8658 0.1257
O ×4 at 0.1124 0.3378 0.0580
O ×4 at 0.6223 0.8411 0.0537
O ×4 at 0.5904 0.3859 0.9650
O ×4 at 0.0989 0.8948 0.9642
O ×4 at 0.4281 0.5294 0.8364
O ×4 at 0.9240 0.0330 0.8345
O ×4 at 0.7763 0.5931 0.0649
O ×4 at 0.2668 0.1008 0.0691
O ×4 at 0.0974 0.2278 0.8388
O ×4 at 0.6050 0.7198 0.8344
Volume 452.6 Å³ per formula unit, formation energy -1.383 eV/atom

### Na5H12P3O16
Space group P-1 (No. 2), 72 atoms in the conventional cell
Cell: a = 7.488 Å, b = 9.720 Å, c = 10.237 Å, α = 90.94 °, β = 94.45 °, γ = 92.43 °
Na ×2 at 0.9115 0.0655 0.1201
Na ×2 at 0.9518 0.4117 0.1352
Na ×2 at 0.5842 0.0602 0.8596
Na ×2 at 0.2309 0.2420 0.3423
Na ×2 at 0.5754 0.4501 0.8539
P ×2 at 0.7415 0.2533 0.6094
P ×2 at 0.9529 0.2665 0.8534
P ×2 at 0.2823 0.2366 0.0057
H ×2 at 0.6146 0.2784 0.1104
H ×2 at 0.6701 0.2381 0.2515
H ×2 at 0.9068 0.0849 0.4103
H ×2 at 0.0619 0.9920 0.3826
H ×2 at 0.9162 0.3985 0.4129
H ×2 at 0.0887 0.4898 0.4013
H ×2 at 0.5600 0.4101 0.4005
H ×2 at 0.3922 0.4954 0.3973
H ×2 at 0.1712 0.2513 0.6238
H ×2 at 0.3767 0.2413 0.6249
H ×2 at 0.4346 0.9136 0.5982
H ×2 at 0.6151 0.9936 0.6089
O ×2 at 0.9345 0.2702 0.6968
O ×2 at 0.1645 0.2900 0.8735
O ×2 at 0.8702 0.3901 0.9086
O ×2 at 0.8938 0.1275 0.8973
O ×2 at 0.7420 0.3789 0.5227
O ×2 at 0.7514 0.1193 0.5323
O ×2 at 0.6006 0.2512 0.7065
O ×2 at 0.4394 0.3408 0.0193
O ×2 at 0.3331 0.0930 0.9709
O ×2 at 0.1589 0.2439 0.1152
O ×2 at 0.7181 0.2502 0.1679
O ×2 at 0.9922 0.0659 0.3459
O ×2 at 0.0152 0.4154 0.3579
O ×2 at 0.4529 0.4300 0.3450
O ×2 at 0.2665 0.2371 0.5678
O ×2 at 0.5429 0.9282 0.6567
Volume 371.0 Å³ per formula unit, formation energy -1.835 eV/atom

### Na2HPO4
Space group P2_1/c (No. 14), 32 atoms in the conventional cell
Cell: a = 5.409 Å, b = 6.791 Å, c = 10.869 Å, β = 116.06 °
Na ×2 at 0.0000 0.5000 0.5000
Na ×2 at 0.0000 0.0000 0.5000
Na ×4 at 0.6049 0.7306 0.1082
P ×4 at 0.3392 0.7509 0.3098
H ×4 at 0.9510 0.0053 0.2342
O ×4 at 0.6470 0.7419 0.3942
O ×4 at 0.2373 0.7502 0.1559
O ×4 at 0.2142 0.9208 0.3567
O ×4 at 0.2204 0.9483 0.8464
Volume 89.7 Å³ per formula unit, formation energy -2.282 eV/atom

### Na2HPO3
Space group P2_1/c (No. 14), 28 atoms in the conventional cell
Cell: a = 4.978 Å, b = 6.902 Å, c = 10.682 Å, β = 115.43 °
Na ×4 at 0.0279 0.9380 0.7556
Na ×4 at 0.3806 0.6941 0.6055
P ×4 at 0.7429 0.7372 0.9269
H ×4 at 0.5768 0.5686 0.9129
O ×4 at 0.4619 0.1243 0.1851
O ×4 at 0.8286 0.6911 0.5744
O ×4 at 0.0129 0.6849 0.9023
Volume 82.9 Å³ per formula unit, formation energy -2.090 eV/atom

# Crystal structures (±0.05 eV per atom)

### NaH2PO4
Space group P2_1/c (No. 14), 64 atoms in the conventional cell
Cell: a = 6.805 Å, b = 13.382 Å, c = 7.262 Å, β = 92.68 °
Na ×4; neighbours 6 O at 2.32–2.50 Å
Na ×4; neighbours 7 O at 2.31–2.97 Å
P ×4; neighbours 4 O at 1.50–1.60 Å
P ×4; neighbours 4 O at 1.51–1.57 Å
H ×4; neighbours 1 O at 1.00 Å
H ×4; neighbours 1 O at 1.01 Å
H ×4; neighbours 1 O at 0.99 Å
H ×4; neighbours 1 O at 1.00 Å
O ×4; neighbours 1 H at 1.00 Å, 1 P at 1.60 Å, 2 Na at 2.43–2.54 Å
O ×4; neighbours 1 P at 1.50 Å, 1 Na at 2.41 Å
O ×4; neighbours 1 P at 1.50 Å, 3 Na at 2.32–2.35 Å
O ×4; neighbours 1 H at 0.99 Å, 1 P at 1.58 Å, 1 Na at 2.72 Å
O ×4; neighbours 1 P at 1.51 Å, 1 Na at 2.31 Å
O ×4; neighbours 1 H at 1.01 Å, 1 P at 1.57 Å, 1 Na at 2.38 Å
O ×4; neighbours 1 P at 1.51 Å, 2 Na at 2.50–2.56 Å
O ×4; neighbours 1 H at 1.00 Å, 1 P at 1.57 Å, 2 Na at 2.48–2.97 Å
Volume 82.6 Å³ per formula unit, formation energy -16.20 eV per formula unit

---

### Na3HP3O9
Space group Pnma (No. 62), 64 atoms in the conventional cell
Cell: a = 7.600 Å, b = 8.001 Å, c = 13.094 Å
Na ×8; neighbours 6 O at 2.25–3.03 Å
Na ×4; neighbours 5 O at 2.34–2.50 Å
P ×8; neighbours 4 O at 1.48–1.62 Å
P ×4; neighbours 4 O at 1.47–1.61 Å
H ×4
O ×4; neighbours 2 P at 1.61 Å
O ×4; neighbours 1 P at 1.49 Å, 3 Na at 2.34–2.47 Å
O ×4; neighbours 1 P at 1.47 Å, 2 Na at 2.33 Å
O ×8; neighbours 2 P at 1.61 Å, 1 Na at 3.03 Å
O ×8; neighbours 1 P at 1.48 Å, 3 Na at 2.35–2.50 Å
O ×8; neighbours 1 P at 1.48 Å, 2 Na at 2.25–2.36 Å
Volume 199.1 Å³ per formula unit, formation energy -35.48 eV per formula unit

---

### NaH7PO6
Space group C2/c (No. 15), 120 atoms in the conventional cell
Cell: a = 13.951 Å, b = 6.939 Å, c = 12.495 Å, β = 115.50 °
Na ×8; neighbours 6 O at 2.31–2.45 Å
P ×8; neighbours 3 O at 1.50–1.59 Å, 1 P at 2.19 Å
H ×8; neighbours 1 O at 0.97 Å
H ×8; neighbours 1 O at 0.98 Å
H ×8; neighbours 1 O at 0.98 Å
H ×8; neighbours 1 O at 0.97 Å
H ×8; neighbours 1 O at 0.98 Å
H ×8; neighbours 1 O at 0.97 Å
H ×8; neighbours 1 O at 1.00 Å
O ×8; neighbours 1 P at 1.50 Å
O ×8; neighbours 1 P at 1.50 Å, 1 Na at 2.31 Å
O ×8; neighbours 1 H at 1.00 Å, 1 P at 1.59 Å, 1 Na at 2.43 Å
O ×8; neighbours 2 H at 0.97 Å, 2 Na at 2.42–2.45 Å
O ×8; neighbours 2 H at 0.97 Å, 2 Na at 2.31–2.37 Å
O ×8; neighbours 2 H at 0.98 Å
Volume 136.5 Å³ per formula unit, formation energy -22.57 eV per formula unit

---

### Na2H2P2O7
Space group C2/c (No. 15), 104 atoms in the conventional cell
Cell: a = 12.387 Å, b = 6.817 Å, c = 14.787 Å, β = 112.55 °
Na ×8; neighbours 6 O at 2.33–2.76 Å
Na ×8; neighbours 6 O at 2.36–2.87 Å
P ×8; neighbours 4 O at 1.49–1.59 Å
P ×8; neighbours 4 O at 1.50–1.59 Å
H ×8; neighbours 1 O at 1.02 Å
H ×8; neighbours 1 O at 1.02 Å
O ×8; neighbours 1 P at 1.49 Å, 1 Na at 2.33 Å
O ×8; neighbours 1 H at 1.02 Å, 1 P at 1.56 Å, 1 Na at 2.38 Å
O ×8; neighbours 1 H at 1.02 Å, 1 P at 1.58 Å, 2 Na at 2.37–2.87 Å
O ×8; neighbours 1 P at 1.51 Å, 2 Na at 2.36–2.76 Å
O ×8; neighbours 1 P at 1.50 Å, 3 Na at 2.34–2.45 Å
O ×8; neighbours 1 P at 1.50 Å, 3 Na at 2.38–2.51 Å
O ×8; neighbours 2 P at 1.59 Å
Volume 144.1 Å³ per formula unit, formation energy -28.94 eV per formula unit

---

### RbNa2H6P3O12
Space group P-1 (No. 2), 48 atoms in the conventional cell
Cell: a = 7.491 Å, b = 8.611 Å, c = 9.650 Å, α = 66.06 °, β = 85.40 °, γ = 78.18 °
Rb ×2; neighbours 9 O at 2.92–3.70 Å
Na ×2; neighbours 6 O at 2.29–2.46 Å
Na ×2; neighbours 6 O at 2.35–2.78 Å
P ×2; neighbours 4 O at 1.48–1.60 Å
P ×2; neighbours 4 O at 1.48–1.61 Å
P ×2; neighbours 4 O at 1.48–1.61 Å
H ×2; neighbours 1 O at 0.97 Å
H ×2; neighbours 1 O at 0.97 Å
H ×2; neighbours 1 O at 0.97 Å
H ×2; neighbours 1 O at 0.97 Å
H ×2; neighbours 1 O at 0.97 Å
H ×2; neighbours 1 O at 0.97 Å
O ×2; neighbours 1 P at 1.48 Å, 1 Na at 2.34 Å, 1 Rb at 2.92 Å
O ×2; neighbours 1 P at 1.49 Å, 1 Rb at 3.01 Å
O ×2; neighbours 2 P at 1.60 Å, 1 Na at 2.78 Å
O ×2; neighbours 2 P at 1.59 Å
O ×2; neighbours 2 P at 1.61 Å
O ×2; neighbours 1 P at 1.48 Å, 2 Na at 2.35–2.46 Å, 1 Rb at 3.07 Å
O ×2; neighbours 1 P at 1.48 Å, 1 Na at 2.46 Å, 1 Rb at 3.70 Å
O ×2; neighbours 1 P at 1.49 Å, 1 Na at 2.39 Å, 1 Rb at 3.18 Å
O ×2; neighbours 1 P at 1.48 Å, 1 Na at 2.40 Å, 2 Rb at 2.92–3.03 Å
O ×2; neighbours 2 H at 0.97 Å, 2 Na at 2.36–2.38 Å
O ×2; neighbours 2 H at 0.97 Å, 1 Na at 2.29 Å, 2 Rb at 3.07–3.42 Å
O ×2; neighbours 2 H at 0.97 Å, 2 Na at 2.40–2.43 Å
Volume 278.4 Å³ per formula unit, formation energy -48.17 eV per formula unit

---

### Na3H22PS3O12
Space group Pna2_1 (No. 33), 164 atoms in the conventional cell
Cell: a = 12.500 Å, b = 9.558 Å, c = 14.182 Å
Na ×4; neighbours 6 O at 2.31–2.52 Å
Na ×4; neighbours 6 O at 2.32–2.53 Å
Na ×4; neighbours 6 O at 2.30–2.50 Å
P ×4; neighbours 1 O at 1.53 Å, 3 S at 2.04 Å
H ×4; neighbours 1 O at 0.98 Å
H ×4; neighbours 1 O at 0.97 Å
H ×4; neighbours 1 O at 0.97 Å
H ×4; neighbours 1 O at 0.97 Å
H ×4; neighbours 1 O at 0.97 Å
H ×4; neighbours 1 O at 0.97 Å
H ×4; neighbours 1 O at 0.98 Å
H ×4; neighbours 1 O at 0.97 Å
H ×4; neighbours 1 O at 0.97 Å
H ×4; neighbours 1 O at 0.98 Å
H ×4; neighbours 1 O at 0.98 Å
H ×4; neighbours 1 O at 0.97 Å
H ×4; neighbours 1 O at 0.98 Å
H ×4; neighbours 1 O at 0.97 Å
H ×4; neighbours 1 O at 0.98 Å
H ×4; neighbours 1 O at 0.97 Å
H ×4; neighbours 1 O at 0.97 Å
H ×4; neighbours 1 O at 0.97 Å
H ×4; neighbours 1 O at 0.97 Å
H ×4; neighbours 1 O at 0.97 Å
H ×4; neighbours 1 O at 0.97 Å
H ×4; neighbours 1 O at 0.97 Å
S ×4; neighbours 1 P at 2.05 Å
S ×4; neighbours 1 P at 2.04 Å
S ×4; neighbours 1 P at 2.05 Å
O ×4; neighbours 2 H at 0.97–0.98 Å, 2 Na at 2.52 Å
O ×4; neighbours 1 P at 1.53 Å
O ×4; neighbours 2 H at 0.97 Å, 2 Na at 2.33–2.35 Å
O ×4; neighbours 2 H at 0.97 Å, 2 Na at 2.34–2.37 Å
O ×4; neighbours 2 H at 0.97 Å, 1 Na at 2.30 Å
O ×4; neighbours 2 H at 0.97 Å, 2 Na at 2.36–2.40 Å
O ×4; neighbours 2 H at 0.97 Å, 1 Na at 2.37 Å
O ×4; neighbours 2 H at 0.97 Å, 2 Na at 2.31–2.37 Å
O ×4; neighbours 2 H at 0.97 Å, 1 Na at 2.31 Å
O ×4; neighbours 2 H at 0.97 Å, 2 Na at 2.36–2.46 Å
O ×4; neighbours 2 H at 0.97 Å, 1 Na at 2.32 Å
O ×4; neighbours 2 H at 0.97 Å, 2 Na at 2.43–2.50 Å
Volume 423.6 Å³ per formula unit, formation energy -48.64 eV per formula unit

---

### NaH4PSO8
Space group P2_1 (No. 4), 30 atoms in the conventional cell
Cell: a = 5.425 Å, b = 6.786 Å, c = 8.554 Å, β = 96.40 °
Na ×2; neighbours 8 O at 2.34–2.93 Å
P ×2; neighbours 4 O at 1.50–1.56 Å
H ×2; neighbours 1 O at 1.00 Å
H ×2; neighbours 1 O at 0.99 Å
H ×2; neighbours 1 O at 0.99 Å
H ×2; neighbours 1 O at 1.00 Å
S ×2; neighbours 4 O at 1.44–1.56 Å
O ×2; neighbours 1 H at 1.00 Å, 1 P at 1.54 Å
O ×2; neighbours 1 H at 0.99 Å, 1 P at 1.56 Å, 2 Na at 2.63–2.93 Å
O ×2; neighbours 1 P at 1.50 Å, 1 Na at 2.48 Å
O ×2; neighbours 1 S at 1.44 Å, 2 Na at 2.34–2.41 Å
O ×2; neighbours 1 H at 0.99 Å, 1 P at 1.54 Å
O ×2; neighbours 1 S at 1.44 Å, 2 Na at 2.36–2.38 Å
O ×2; neighbours 1 H at 1.00 Å, 1 S at 1.56 Å, 1 Na at 2.72 Å
O ×2; neighbours 1 S at 1.47 Å
Volume 156.5 Å³ per formula unit, formation energy -25.71 eV per formula unit

---

### Na3H24PSO15
Space group P1 (No. 1), 88 atoms in the conventional cell
Cell: a = 8.689 Å, b = 9.257 Å, c = 12.985 Å, α = 71.87 °, β = 70.74 °, γ = 62.38 °
Na: neighbours 3 to 6 O at 2.26–2.61 Å, 0 to 1 P at 2.99–3.02 Å
P: neighbours 1 P at 2.05 Å, 1 Na at 2.99–3.02 Å
H: neighbours 1 O at 0.96–0.99 Å
S: neighbours 3 O at 1.52 Å
O: neighbours 0 to 2 H at 0.96–0.99 Å, 0 to 2 Na at 2.26–2.61 Å, 0 to 1 S at 1.52 Å
Volume 428.9 Å³ per formula unit, formation energy -51.12 eV per formula unit